Relaxed crystal structures (calculated, ±0.05 eV/atom)

### ZnCuO2
Space group P2_1/m (No. 11), 16 atoms in the conventional cell
Cell: a = 7.453 Å, b = 2.862 Å, c = 7.497 Å, β = 100.44 °
Zn ×2 at 0.1793 0.7500 0.5488
Zn ×2 at 0.0678 0.2500 0.1856
Cu ×2 at 0.5575 0.2500 0.6912
Cu ×2 at 0.2958 0.2500 0.9123
O ×2 at 0.5921 0.2500 0.2203
O ×2 at 0.8208 0.2500 0.9721
O ×2 at 0.6955 0.7500 0.6013
O ×2 at 0.0442 0.2500 0.6714
Volume 39.3 Å³ per formula unit, formation energy -1.222 eV/atom

### Ho4Ni3Ge12
Space group Pmm2 (No. 25), 19 atoms in the conventional cell
Cell: a = 4.001 Å, b = 4.020 Å, c = 21.271 Å
Ho ×1 at 0.5000 0.0000 0.3282
Ho ×1 at 0.0000 0.0000 0.8355
Ho ×1 at 0.0000 0.0000 0.1660
Ho ×1 at 0.5000 0.0000 0.6681
Ni ×1 at 0.0000 0.5000 0.6109
Ni ×1 at 0.0000 0.5000 0.3863
Ni ×1 at 0.5000 0.5000 0.8913
Ge ×1 at 0.5000 0.5000 0.4408
Ge ×1 at 0.0000 0.5000 0.9477
Ge ×1 at 0.0000 0.5000 0.0640
Ge ×1 at 0.5000 0.5000 0.5561
Ge ×1 at 0.5000 0.5000 0.2057
Ge ×1 at 0.0000 0.5000 0.7176
Ge ×1 at 0.0000 0.5000 0.2788
Ge ×1 at 0.5000 0.5000 0.7850
Ge ×1 at 0.5000 0.0000 0.0634
Ge ×1 at 0.0000 0.0000 0.5561
Ge ×1 at 0.0000 0.0000 0.4408
Ge ×1 at 0.5000 0.0000 0.9476
Volume 342.1 Å³ per formula unit, formation energy -0.607 eV/atom

### Na2LaAlP2SO12
Space group P1 (No. 1), 114 atoms in the conventional cell
Cell: a = 8.655 Å, b = 8.699 Å, c = 22.085 Å, α = 85.88 °, β = 87.63 °, γ = 60.77 °
Na: neighbours 5 to 8 O at 2.13–3.04 Å
La: neighbours 7 to 9 O at 2.25–3.23 Å
Al: neighbours 4 to 6 O at 1.75–2.06 Å
P: neighbours 4 O at 1.49–1.58 Å
S: neighbours 4 O at 1.44–1.50 Å
O: neighbours 0 to 1 S at 1.44–1.50 Å, 0 to 1 Al at 1.75–2.06 Å, 0 to 1 P at 1.49–1.58 Å, 0 to 2 Na at 2.13–3.04 Å, 0 to 2 La at 2.25–3.23 Å
Volume 241.2 Å³ per formula unit, formation energy -2.711 eV/atom

### Al2O3
Space group P-31c (No. 163), 20 atoms in the conventional cell
Cell: a = 4.781 Å, c = 8.941 Å
Al ×4 at 0.3333 0.6667 0.9626
Al ×2 at 0.3333 0.6667 0.2500
Al ×2 at 0.0000 0.0000 0.0000
O ×12 at 0.0317 0.6766 0.1121
Volume 44.2 Å³ per formula unit, formation energy -3.402 eV/atom
Same arrangement of atoms: Cr2S3, Cr2Se3